## Crystal structures (calculated, ±1.2 kcal/mol per atom)

KCo2As2
Space group I4/mmm (No. 139), 10 atoms in the conventional cell
Cell: a = 3.792 Å, c = 13.359 Å
K ×2 at 0.0000 0.0000 0.0000; neighbours 8 As at 3.35 Å, 4 K at 3.79 Å, 8 Co at 3.84 Å
Co ×4 at 0.5000 0.0000 0.7500; neighbours 4 As at 2.32 Å, 4 Co at 2.68 Å, 4 K at 3.84 Å
As ×4 at 0.5000 0.5000 0.8497; neighbours 4 Co at 2.32 Å, 4 K at 3.35 Å
Volume 96.1 Å³ per formula unit, formation energy -49 kcal/mol

BiI3
Space group Pnma (No. 62), 16 atoms in the conventional cell
Cell: a = 7.559 Å, b = 12.464 Å, c = 7.204 Å
Bi ×4 at 0.4694 0.7500 0.7468; neighbours 6 I at 3.02–3.16 Å
I ×4 at 0.7083 0.7500 0.4109; neighbours 2 Bi at 3.02–3.16 Å
I ×8 at 0.2176 0.5805 0.5825; neighbours 2 Bi at 3.08 Å
Volume 169.7 Å³ per formula unit, formation energy -33 kcal/mol

Mg2Si3
Space group P-1 (No. 2), 10 atoms in the conventional cell
Cell: a = 4.550 Å, b = 5.283 Å, c = 8.038 Å, α = 87.69 °, β = 79.15 °, γ = 77.42 °
Mg ×2 at 0.1398 0.1690 0.1511; neighbours 6 Si at 2.70–3.12 Å, 4 Mg at 3.18–3.31 Å
Mg ×2 at 0.7237 0.7294 0.2459; neighbours 6 Si at 2.66–2.88 Å, 4 Mg at 3.18–3.31 Å
Si ×2 at 0.2184 0.5442 0.3989; neighbours 4 Si at 2.38–2.63 Å, 3 Mg at 2.74–2.99 Å
Si ×2 at 0.6180 0.1733 0.4146; neighbours 3 Si at 2.38–2.55 Å, 3 Mg at 2.66–2.88 Å
Si ×2 at 0.3001 0.6579 0.0744; neighbours 2 Si at 2.35–2.63 Å, 6 Mg at 2.67–3.12 Å
Volume 92.6 Å³ per formula unit, formation energy 15 kcal/mol

Li5Mn6B6O18
Space group P1 (No. 1), 35 atoms in the conventional cell
Cell: a = 5.199 Å, b = 7.740 Å, c = 9.457 Å, α = 75.91 °, β = 75.04 °, γ = 87.47 °
Li ×1 at 0.5376 0.7750 0.0765; neighbours 4 O at 1.87–2.05 Å
Li ×1 at 0.1193 0.9136 0.5741; neighbours 4 O at 1.88–2.00 Å
Li ×1 at 0.8082 0.5742 0.2447; neighbours 4 O at 1.88–1.98 Å
Li ×1 at 0.1996 0.4332 0.7511; neighbours 4 O at 1.89–2.01 Å
Li ×1 at 0.4700 0.2341 0.9150; neighbours 4 O at 1.90–2.04 Å
Mn ×1 at 0.2327 0.6321 0.3832; neighbours 5 O at 2.07–2.24 Å
Mn ×1 at 0.5556 0.9615 0.7145; neighbours 5 O at 1.90–2.06 Å
Mn ×1 at 0.1107 0.7012 0.9430; neighbours 5 O at 2.04–2.20 Å
Mn ×1 at 0.8956 0.2921 0.0646; neighbours 5 O at 2.07–2.40 Å
Mn ×1 at 0.4334 0.0397 0.2828; neighbours 5 O at 2.04–2.28 Å
Mn ×1 at 0.7801 0.3668 0.6069; neighbours 5 O at 2.05–2.37 Å
B ×1 at 0.9875 0.9150 0.1730; neighbours 3 O at 1.37–1.39 Å
B ×1 at 0.3524 0.4211 0.1535; neighbours 3 O at 1.37 Å
B ×1 at 0.6685 0.7480 0.4969; neighbours 3 O at 1.37–1.40 Å
B ×1 at 0.3140 0.2406 0.5234; neighbours 3 O at 1.34–1.41 Å
B ×1 at 0.6660 0.5906 0.8295; neighbours 3 O at 1.36–1.43 Å
B ×1 at 0.0113 0.0822 0.8270; neighbours 3 O at 1.36–1.40 Å
O ×1 at 0.2402 0.8744 0.1947; neighbours 1 B at 1.39 Å, 1 Li at 1.91 Å, 2 Mn at 2.10–2.24 Å
O ×1 at 0.8729 0.8122 0.1044; neighbours 1 B at 1.38 Å, 2 Li at 1.87–1.98 Å, 1 Mn at 2.04 Å
O ×1 at 0.1589 0.9472 0.7701; neighbours 1 B at 1.40 Å, 2 Mn at 1.99–2.16 Å, 1 Li at 2.00 Å
O ×1 at 0.1040 0.4668 0.1299; neighbours 1 B at 1.38 Å, 1 Li at 1.92 Å, 2 Mn at 2.07–2.20 Å
O ×1 at 0.4207 0.7916 0.4740; neighbours 1 B at 1.38 Å, 1 Li at 1.94 Å, 2 Mn at 2.07–2.28 Å
O ×1 at 0.4778 0.5233 0.2160; neighbours 1 B at 1.37 Å, 2 Li at 1.88–2.05 Å, 1 Mn at 2.08 Å
O ×1 at 0.7809 0.8332 0.5784; neighbours 1 B at 1.37 Å, 1 Li at 1.88 Å, 1 Mn at 1.94 Å
O ×1 at 0.4803 0.2793 0.1024; neighbours 1 B at 1.38 Å, 1 Li at 1.90 Å, 2 Mn at 2.10–2.17 Å
O ×1 at 0.8107 0.6134 0.4375; neighbours 1 B at 1.40 Å, 1 Li at 1.92 Å, 2 Mn at 2.12–2.15 Å
O ×1 at 0.1954 0.3931 0.5621; neighbours 1 B at 1.39 Å, 1 Li at 1.89 Å, 2 Mn at 2.10–2.16 Å
O ×1 at 0.5346 0.7428 0.8731; neighbours 1 B at 1.43 Å, 2 Mn at 1.95–2.15 Å, 1 Li at 2.00 Å
O ×1 at 0.2076 0.1503 0.4480; neighbours 1 B at 1.34 Å, 1 Li at 1.93 Å, 1 Mn at 2.04 Å
O ×1 at 0.5364 0.4827 0.7749; neighbours 1 B at 1.36 Å, 2 Li at 1.89–2.04 Å, 1 Mn at 2.12 Å
O ×1 at 0.5416 0.1827 0.5747; neighbours 1 B at 1.41 Å, 2 Mn at 1.90–2.05 Å
O ×1 at 0.9073 0.5472 0.8592; neighbours 1 B at 1.37 Å, 1 Li at 1.91 Å, 2 Mn at 2.04–2.40 Å
O ×1 at 0.8482 0.0510 0.2237; neighbours 1 B at 1.37 Å, 2 Mn at 2.07 Å
O ×1 at 0.1267 0.1887 0.8895; neighbours 1 B at 1.36 Å, 2 Li at 1.92–2.01 Å, 1 Mn at 2.09 Å
O ×1 at 0.7575 0.1099 0.8068; neighbours 1 B at 1.38 Å, 1 Li at 1.94 Å, 2 Mn at 2.06–2.37 Å
Volume 356.5 Å³ per formula unit, formation energy -1974 kcal/mol


## Crystal structures (±5 kJ/mol per atom)

### Mg6MoW
Space group Amm2 (No. 38), 16 atoms in the conventional cell
Cell: a = 4.749 Å, b = 5.884 Å, c = 10.833 Å
Mg ×4; neighbours 8 Mg at 2.83–3.14 Å, 2 Mo at 2.90–3.26 Å, 2 W at 3.02 Å
Mg ×2; neighbours 10 Mg at 2.94–3.14 Å, 2 Mo at 2.95 Å
Mg ×4; neighbours 8 Mg at 2.83–3.15 Å, 2 W at 2.92–3.25 Å, 2 Mo at 3.03 Å
Mg ×2; neighbours 10 Mg at 2.94–3.15 Å, 2 W at 2.95 Å
Mo ×2; neighbours 2 W at 2.72 Å, 10 Mg at 2.90–3.26 Å
W ×2; neighbours 2 Mo at 2.72 Å, 10 Mg at 2.92–3.25 Å
Volume 151.4 Å³ per formula unit, formation energy 259 kJ/mol

### NaBaScSi2O7
Space group P2_1/m (No. 11), 24 atoms in the conventional cell
Cell: a = 6.803 Å, b = 5.614 Å, c = 8.779 Å, β = 109.43 °
Ba ×2; neighbours 11 O at 2.82–3.06 Å
Na ×2; neighbours 8 O at 2.41–2.93 Å
Sc ×2; neighbours 6 O at 2.03–2.19 Å
Si ×2; neighbours 4 O at 1.60–1.66 Å
Si ×2; neighbours 4 O at 1.60–1.66 Å
O ×2; neighbours 2 Si at 1.66 Å, 1 Na at 2.48 Å
O ×4; neighbours 1 Si at 1.63 Å, 1 Sc at 2.13 Å, 1 Na at 2.63 Å, 2 Ba at 2.82–2.90 Å
O ×2; neighbours 1 Si at 1.60 Å, 1 Sc at 2.03 Å, 3 Na at 2.41–2.90 Å
O ×2; neighbours 1 Si at 1.62 Å, 1 Sc at 2.19 Å, 3 Ba at 2.82–2.87 Å
O ×4; neighbours 1 Si at 1.60 Å, 1 Sc at 2.04 Å, 2 Ba at 2.86–3.06 Å, 1 Na at 2.93 Å
Volume 158.1 Å³ per formula unit, formation energy -3869 kJ/mol

### PrHfF7
Space group P2_1 (No. 4), 18 atoms in the conventional cell
Cell: a = 6.218 Å, b = 5.823 Å, c = 8.387 Å, β = 102.39 °
Pr ×2; neighbours 8 F at 2.27–2.44 Å
Hf ×2; neighbours 6 F at 1.99 Å
F ×2; neighbours 2 Pr at 2.27–2.30 Å
F ×2; neighbours 1 Hf at 2.00 Å, 1 Pr at 2.35 Å
F ×2; neighbours 1 Hf at 2.01 Å, 1 Pr at 2.40 Å
F ×2; neighbours 1 Hf at 2.00 Å, 1 Pr at 2.43 Å
F ×2; neighbours 1 Hf at 1.99 Å, 1 Pr at 2.41 Å
F ×2; neighbours 1 Hf at 2.00 Å, 1 Pr at 2.44 Å
F ×2; neighbours 1 Hf at 2.00 Å, 1 Pr at 2.39 Å
Volume 148.3 Å³ per formula unit, formation energy -3613 kJ/mol